# Relaxed crystal structure (computed, ±0.03 eV per atom)

### Li4Cr3Ti3W2O16
Space group Cm (No. 8), 56 atoms in the conventional cell
Cell: a = 10.123 Å, b = 5.837 Å, c = 9.601 Å, β = 90.93 °
Li ×2 at 0.8342 0.5000 0.1026
Li ×2 at 0.5032 0.5000 0.0084
Li ×2 at 0.5055 0.5000 0.5054
Li ×2 at 0.6659 0.0000 0.5976
Ti ×4 at 0.9132 0.2526 0.7841
Ti ×2 at 0.8312 0.0000 0.2857
Cr ×2 at 0.6698 0.5000 0.7881
Cr ×4 at 0.5840 0.7556 0.2866
W ×2 at 0.8316 0.5000 0.5123
W ×2 at 0.6640 0.0000 0.0146
O ×4 at 0.9173 0.2454 0.3990
O ×2 at 0.9816 0.5000 0.6583
O ×2 at 0.8359 0.5000 0.8961
O ×2 at 0.5007 0.5000 0.6891
O ×2 at 0.9972 0.0000 0.1910
O ×4 at 0.7574 0.2774 0.6608
O ×2 at 0.8358 0.0000 0.8985
O ×2 at 0.6655 0.5000 0.4013
O ×4 at 0.7404 0.7782 0.1609
O ×2 at 0.6721 0.0000 0.3943
O ×4 at 0.5827 0.7461 0.9022
O ×2 at 0.5170 0.0000 0.1617
Volume 283.6 Å³ per formula unit, formation energy -70.43 eV per formula unit

* * *

# Relaxed crystal structures (±0.7 kcal/mol per atom)

### Li4Cr3VO8
Space group R-3m (No. 166), 48 atoms in the conventional cell
Cell: a = 5.791 Å, c = 14.331 Å
Li ×3 at 0.6667 0.3333 0.8333; neighbours 6 O at 2.11 Å
Li ×9 at 0.1667 0.3333 0.8333; neighbours 6 O at 2.12 Å
V ×3 at 0.3333 0.6667 0.6667; neighbours 6 O at 2.01 Å
Cr ×9 at 0.8333 0.6667 0.6667; neighbours 6 O at 1.99 Å
O ×6 at 0.0000 0.0000 0.7420; neighbours 3 Cr at 1.99 Å, 3 Li at 2.12 Å
O ×18 at 0.3355 0.1677 0.9238; neighbours 2 Cr at 1.99 Å, 1 V at 2.01 Å, 3 Li at 2.11 Å
Volume 138.8 Å³ per formula unit, formation energy -899 kcal/mol

### Li2CrV3O8
Space group Cc (No. 9), 56 atoms in the conventional cell
Cell: a = 5.724 Å, b = 9.969 Å, c = 9.431 Å, β = 90.06 °
Li ×4 at 0.9998 0.6649 0.8920; neighbours 4 O at 1.90–1.94 Å
Li ×4 at 0.5024 0.5001 0.9950; neighbours 4 O at 1.75–1.96 Å
V ×4 at 0.2425 0.5832 0.2092; neighbours 6 O at 1.92–2.02 Å, 2 V at 2.75–2.79 Å
V ×4 at 0.7624 0.5895 0.2182; neighbours 6 O at 1.87–2.05 Å, 2 V at 2.75–2.79 Å
V ×4 at 0.0117 0.8296 0.2118; neighbours 6 O at 1.87–2.03 Å, 2 V at 2.79 Å
Cr ×4 at 0.9982 0.6695 0.4860; neighbours 6 O at 1.99–2.03 Å
O ×4 at 0.2556 0.5872 0.6064; neighbours 2 V at 1.95 Å, 1 Li at 1.96 Å, 1 Cr at 2.03 Å
O ×4 at 0.0013 0.5203 0.3436; neighbours 1 Li at 1.90 Å, 2 V at 1.93–1.98 Å, 1 Cr at 2.00 Å
O ×4 at 0.9831 0.6660 0.0969; neighbours 3 V at 1.87–2.00 Å, 1 Li at 1.94 Å
O ×4 at 0.5105 0.5006 0.3094; neighbours 1 Li at 1.75 Å, 3 V at 1.90–1.98 Å
O ×4 at 0.7483 0.5846 0.6028; neighbours 2 V at 1.90–2.05 Å, 1 Li at 1.93 Å, 1 Cr at 1.99 Å
O ×4 at 0.2166 0.7447 0.3378; neighbours 2 V at 1.87–2.02 Å, 1 Li at 1.92 Å, 1 Cr at 2.02 Å
O ×4 at 0.7755 0.7404 0.3422; neighbours 1 Li at 1.90 Å, 2 V at 1.91–2.03 Å, 1 Cr at 1.99 Å
O ×4 at 0.4922 0.6636 0.1026; neighbours 1 Li at 1.92 Å, 2 V at 1.92–2.03 Å, 1 Cr at 1.99 Å
Volume 134.5 Å³ per formula unit, formation energy -796 kcal/mol

### LiCrV2O6
Space group C2/m (No. 12), 60 atoms in the conventional cell
Cell: a = 12.883 Å, b = 8.861 Å, c = 5.764 Å, β = 105.81 °
Li ×4 at 0.1038 0.5000 0.1739; neighbours 4 O at 1.89–2.45 Å
Li ×2 at 0.0000 0.0000 0.0000; neighbours 6 O at 2.14–2.16 Å
V ×8 at 0.6721 0.6715 0.7989; neighbours 6 O at 1.84–2.16 Å
V ×4 at 0.1908 0.5000 0.7951; neighbours 6 O at 1.74–2.05 Å
Cr ×4 at 0.0000 0.3348 0.5000; neighbours 6 O at 1.96–2.02 Å
Cr ×2 at 0.5000 0.5000 0.5000; neighbours 6 O at 1.98 Å
O ×8 at 0.9757 0.1639 0.2583; neighbours 1 V at 1.84 Å, 2 Cr at 1.98–2.02 Å, 1 Li at 2.16 Å
O ×4 at 0.3287 0.5000 0.9365; neighbours 3 V at 1.74–2.16 Å, 1 Li at 2.14 Å
O ×8 at 0.8163 0.3436 0.9565; neighbours 3 V at 1.84–2.05 Å, 1 Li at 1.99 Å
O ×4 at 0.3394 0.5000 0.4083; neighbours 2 V at 1.91 Å, 1 Cr at 1.99 Å
O ×8 at 0.8411 0.3333 0.4251; neighbours 2 V at 1.91 Å, 1 Cr at 1.97 Å
O ×4 at 0.9736 0.5000 0.2647; neighbours 2 Li at 1.89–2.45 Å, 2 Cr at 1.96 Å, 1 V at 2.05 Å
Volume 105.5 Å³ per formula unit, formation energy -543 kcal/mol

### Li2CrVO4
Space group P-1 (No. 2), 24 atoms in the conventional cell
Cell: a = 5.065 Å, b = 5.814 Å, c = 7.669 Å, α = 79.15 °, β = 71.24 °, γ = 89.93 °
Li ×2 at 0.0026 0.2548 0.4965; neighbours 6 O at 2.09–2.17 Å
Li ×2 at 0.9999 0.0891 0.1672; neighbours 6 O at 2.10–2.16 Å
Li ×2 at 0.9996 0.5796 0.1668; neighbours 6 O at 2.08–2.14 Å
V ×1 at 0.5000 0.0000 0.5000; neighbours 6 O at 2.00–2.03 Å
V ×2 at 0.4997 0.8342 0.1663; neighbours 6 O at 2.01 Å
Cr ×1 at 0.5000 0.5000 0.5000; neighbours 6 O at 1.99 Å
Cr ×2 at 0.5012 0.3345 0.1667; neighbours 6 O at 1.99 Å
O ×2 at 0.7295 0.9533 0.6716; neighbours 1 Cr at 2.00 Å, 2 V at 2.00 Å, 3 Li at 2.10–2.17 Å
O ×2 at 0.7269 0.4577 0.6713; neighbours 2 Cr at 1.99 Å, 1 V at 2.01 Å, 3 Li at 2.09–2.13 Å
O ×2 at 0.2716 0.2106 0.6602; neighbours 1 Cr at 2.00 Å, 2 V at 2.00 Å, 3 Li at 2.12–2.16 Å
O ×2 at 0.2700 0.7044 0.6635; neighbours 2 Cr at 1.99 Å, 1 V at 2.03 Å, 3 Li at 2.08–2.11 Å
O ×2 at 0.7304 0.1252 0.0059; neighbours 1 Cr at 2.00 Å, 2 V at 2.01 Å, 3 Li at 2.10–2.15 Å
O ×2 at 0.7274 0.6219 0.0037; neighbours 2 Cr at 1.99 Å, 1 V at 2.01 Å, 3 Li at 2.10–2.13 Å
Volume 69.9 Å³ per formula unit, formation energy -454 kcal/mol